# Crystal structures (computed, machine-learned potential, ±1.2 kcal/mol per atom)

### RhPb2
Space group I4/mcm (No. 140), 12 atoms in the conventional cell
Cell: a = 6.619 Å, c = 5.789 Å
Rh ×4; neighbours 8 Pb at 2.87 Å, 2 Rh at 2.89 Å
Pb ×8; neighbours 4 Rh at 2.87 Å, 11 Pb at 3.08–3.62 Å
Volume 63.4 Å³ per formula unit, formation energy -9 kcal/mol
Same arrangement of atoms: Zr2Ir, Zr2Rh, Ta2Si, CoSn2

### Li2NiPO4F
Space group P1 (No. 1), 18 atoms in the conventional cell
Cell: a = 5.226 Å, b = 5.264 Å, c = 7.265 Å, α = 108.31 °, β = 108.57 °, γ = 94.25 °
Li ×1; neighbours 1 F at 1.86 Å, 3 O at 1.92–1.98 Å
Li ×1; neighbours 4 O at 2.00–2.11 Å, 1 F at 2.09 Å
Li ×1; neighbours 2 F at 1.86–2.16 Å, 4 O at 1.91–2.42 Å
Li ×1; neighbours 4 O at 1.93–2.28 Å, 1 F at 1.96 Å
Ni ×1; neighbours 4 O at 2.01–2.05 Å, 2 F at 2.02–2.11 Å
Ni ×1; neighbours 4 O at 2.01–2.08 Å, 2 F at 2.02–2.12 Å
P ×1; neighbours 4 O at 1.53–1.55 Å
P ×1; neighbours 4 O at 1.53–1.54 Å
O ×1; neighbours 1 P at 1.54 Å, 1 Ni at 2.01 Å, 2 Li at 2.02–2.05 Å
O ×1; neighbours 1 P at 1.53 Å, 2 Li at 1.96–2.02 Å, 1 Ni at 2.02 Å
O ×1; neighbours 1 P at 1.54 Å, 3 Li at 2.00–2.42 Å, 1 Ni at 2.08 Å
O ×1; neighbours 1 P at 1.54 Å, 2 Li at 1.93–1.98 Å, 1 Ni at 2.02 Å
O ×1; neighbours 1 P at 1.54 Å, 2 Li at 1.92–2.11 Å, 1 Ni at 2.01 Å
O ×1; neighbours 1 P at 1.55 Å, 2 Li at 1.96–2.03 Å, 1 Ni at 2.05 Å
O ×1; neighbours 1 P at 1.53 Å, 1 Li at 1.91 Å, 1 Ni at 2.02 Å
O ×1; neighbours 1 P at 1.53 Å, 1 Ni at 2.04 Å, 1 Li at 2.10 Å
F ×1; neighbours 3 Li at 1.96–2.16 Å, 2 Ni at 2.11 Å
F ×1; neighbours 2 Li at 1.86 Å, 2 Ni at 2.02 Å
Volume 88.2 Å³ per formula unit, formation energy -511 kcal/mol

### MnAl2Si2O10
Space group P1 (No. 1), 60 atoms in the conventional cell
Cell: a = 5.119 Å, b = 11.599 Å, c = 11.670 Å, α = 70.38 °, β = 89.68 °, γ = 89.68 °
Mn ×1; neighbours 6 O at 1.76–1.98 Å
Mn ×1; neighbours 6 O at 1.77–1.98 Å
Mn ×1; neighbours 6 O at 1.76–1.98 Å
Mn ×1; neighbours 6 O at 1.75–2.00 Å
Al ×1; neighbours 6 O at 1.87–1.99 Å
Al ×1; neighbours 6 O at 1.87–2.01 Å
Al ×1; neighbours 6 O at 1.87–1.97 Å
Al ×1; neighbours 6 O at 1.86–2.00 Å
Al ×1; neighbours 6 O at 1.86–1.95 Å
Al ×1; neighbours 6 O at 1.86–1.97 Å
Al ×1; neighbours 6 O at 1.86–1.95 Å
Al ×1; neighbours 6 O at 1.86–1.97 Å
Si ×1; neighbours 4 O at 1.59–1.62 Å
Si ×1; neighbours 4 O at 1.59–1.62 Å
Si ×1; neighbours 4 O at 1.59–1.63 Å
Si ×1; neighbours 4 O at 1.59–1.62 Å
Si ×1; neighbours 4 O at 1.59–1.62 Å
Si ×1; neighbours 4 O at 1.59–1.62 Å
Si ×1; neighbours 4 O at 1.59–1.63 Å
Si ×1; neighbours 4 O at 1.59–1.63 Å
O ×1; neighbours 1 Mn at 1.76 Å, 1 Al at 1.99 Å
O ×1; neighbours 1 Mn at 1.77 Å, 1 Al at 2.01 Å
O ×1; neighbours 1 Al at 1.97 Å, 1 Mn at 1.98 Å
O ×1; neighbours 1 Mn at 1.75 Å, 1 Al at 2.00 Å
O ×1; neighbours 1 Mn at 1.76 Å, 1 Al at 1.99 Å
O ×1; neighbours 1 Al at 1.96 Å, 1 Mn at 2.00 Å
O ×1; neighbours 1 Al at 1.96 Å, 1 Mn at 1.98 Å
O ×1; neighbours 1 Al at 1.95 Å, 1 Mn at 1.98 Å
O ×1; neighbours 1 Si at 1.62 Å, 2 Al at 1.87–1.90 Å
O ×1; neighbours 1 Si at 1.62 Å, 2 Al at 1.89 Å
O ×1; neighbours 1 Si at 1.62 Å, 2 Al at 1.87–1.91 Å
O ×1; neighbours 1 Si at 1.62 Å, 2 Al at 1.87–1.90 Å
O ×1; neighbours 1 Si at 1.62 Å, 2 Al at 1.87–1.90 Å
O ×1; neighbours 1 Si at 1.62 Å, 2 Al at 1.87–1.90 Å
O ×1; neighbours 1 Si at 1.62 Å, 2 Al at 1.87–1.91 Å
O ×1; neighbours 1 Si at 1.62 Å, 2 Al at 1.86–1.91 Å
O ×1; neighbours 2 Si at 1.59 Å
O ×1; neighbours 2 Si at 1.59 Å
O ×1; neighbours 2 Si at 1.59 Å
O ×1; neighbours 2 Si at 1.59 Å
O ×1; neighbours 2 Si at 1.59 Å
O ×1; neighbours 2 Si at 1.59 Å
O ×1; neighbours 2 Si at 1.59 Å
O ×1; neighbours 2 Si at 1.59 Å
O ×1; neighbours 1 Si at 1.62 Å, 1 Al at 1.86 Å, 1 Mn at 1.97 Å
O ×1; neighbours 1 Si at 1.62 Å, 1 Al at 1.87 Å, 1 Mn at 1.96 Å
O ×1; neighbours 1 Si at 1.63 Å, 1 Al at 1.87 Å, 1 Mn at 1.94 Å
O ×1; neighbours 1 Si at 1.62 Å, 1 Al at 1.87 Å, 1 Mn at 1.97 Å
O ×1; neighbours 1 Si at 1.62 Å, 1 Al at 1.86 Å, 1 Mn at 1.97 Å
O ×1; neighbours 1 Si at 1.62 Å, 1 Al at 1.86 Å, 1 Mn at 1.95 Å
O ×1; neighbours 1 Si at 1.63 Å, 1 Al at 1.87 Å, 1 Mn at 1.94 Å
O ×1; neighbours 1 Si at 1.63 Å, 1 Al at 1.86 Å, 1 Mn at 1.95 Å
O ×1; neighbours 1 Mn at 1.79 Å, 2 Al at 1.93–1.95 Å
O ×1; neighbours 1 Mn at 1.78 Å, 2 Al at 1.91–1.97 Å
O ×1; neighbours 1 Mn at 1.86 Å, 2 Al at 1.90 Å
O ×1; neighbours 1 Mn at 1.77 Å, 2 Al at 1.94–1.97 Å
O ×1; neighbours 1 Mn at 1.79 Å, 2 Al at 1.93–1.95 Å
O ×1; neighbours 1 Mn at 1.88 Å, 2 Al at 1.89 Å
O ×1; neighbours 1 Mn at 1.86 Å, 2 Al at 1.90 Å
O ×1; neighbours 1 Mn at 1.88 Å, 2 Al at 1.88–1.91 Å
Volume 163.2 Å³ per formula unit, formation energy -884 kcal/mol

### Rb3Nd
Space group Fm-3m (No. 225), 16 atoms in the conventional cell
Cell: a = 10.630 Å
Rb ×8; neighbours 10 Rb at 4.60–5.32 Å, 4 Nd at 4.60 Å
Rb ×4; neighbours 8 Rb at 4.60 Å
Nd ×4; neighbours 8 Rb at 4.60 Å
Volume 300.3 Å³ per formula unit, formation energy 48 kcal/mol
Same arrangement of atoms: Rb3Hg

### Cr3O8
Space group Pnnm (No. 58), 22 atoms in the conventional cell
Cell: a = 6.833 Å, b = 7.932 Å, c = 5.389 Å
Cr ×2; neighbours 6 O at 1.87–1.92 Å
Cr ×4; neighbours 4 O at 1.57–1.70 Å
O ×4; neighbours 1 Cr at 1.57 Å
O ×4; neighbours 2 Cr at 1.67–1.92 Å
O ×8; neighbours 2 Cr at 1.70–1.87 Å
Volume 146.0 Å³ per formula unit, formation energy -414 kcal/mol

### ErO3
Space group P6_3/m (No. 176), 8 atoms in the conventional cell
Cell: a = 6.375 Å, c = 3.359 Å
Er ×2; neighbours 9 O at 2.27–2.37 Å
O ×6; neighbours 3 Er at 2.27–2.37 Å
Volume 59.1 Å³ per formula unit, formation energy -148 kcal/mol
Same arrangement of atoms: TmO3

---

# Crystal structures (±0.05 eV per atom)

NiCrF6
Space group R-3 (No. 148), 24 atoms in the conventional cell
Cell: a = 4.888 Å, c = 13.197 Å
Cr ×3 at 0.0000 0.0000 0.5000; neighbours 6 F at 1.82 Å
Ni ×3 at 0.3333 0.6667 0.6667; neighbours 6 F at 1.98 Å
F ×18 at 0.9730 0.6850 0.4201; neighbours 1 Cr at 1.82 Å, 1 Ni at 1.98 Å
Volume 91.0 Å³ per formula unit, formation energy -19.35 eV per formula unit
Same arrangement of atoms: CoZrF6, LiRhF6, LiAuF6, MgBiF6

---

MgBi4P2O12
Space group Pbca (No. 61), 152 atoms in the conventional cell
Cell: a = 5.266 Å, b = 23.148 Å, c = 16.597 Å
Mg ×8 at 0.3843 0.4925 0.7941; neighbours 6 O at 2.03–2.18 Å
Bi ×8 at 0.8316 0.1981 0.8284; neighbours 6 O at 2.20–2.61 Å
Bi ×8 at 0.3229 0.3058 0.8411; neighbours 6 O at 2.18–2.73 Å
Bi ×8 at 0.7958 0.3070 0.9939; neighbours 6 O at 2.15–2.59 Å
Bi ×8 at 0.3492 0.4325 0.0068; neighbours 5 O at 2.04–2.55 Å
P ×8 at 0.8470 0.4099 0.1554; neighbours 4 O at 1.51–1.57 Å
P ×8 at 0.8764 0.4210 0.8683; neighbours 4 O at 1.53–1.55 Å
O ×8 at 0.5875 0.2527 0.9122; neighbours 4 Bi at 2.15–2.59 Å
O ×8 at 0.0863 0.2495 0.9148; neighbours 4 Bi at 2.18–2.42 Å
O ×8 at 0.0690 0.2534 0.7510; neighbours 4 Bi at 2.20–2.34 Å
O ×8 at 0.3950 0.3462 0.9863; neighbours 3 Bi at 2.04–2.61 Å
O ×8 at 0.1614 0.4375 0.8656; neighbours 1 P at 1.55 Å, 1 Mg at 2.10 Å, 1 Bi at 2.55 Å
O ×8 at 0.6115 0.4396 0.1153; neighbours 1 P at 1.57 Å, 1 Mg at 2.18 Å, 1 Bi at 2.28 Å
O ×8 at 0.7731 0.3501 0.1877; neighbours 1 P at 1.53 Å, 2 Bi at 2.59 Å
O ×8 at 0.7256 0.4521 0.8021; neighbours 1 P at 1.53 Å, 2 Mg at 2.03 Å
O ×8 at 0.8544 0.3549 0.8573; neighbours 1 P at 1.55 Å, 2 Bi at 2.54–2.73 Å
O ×8 at 0.9209 0.4528 0.2202; neighbours 1 P at 1.51 Å, 2 Mg at 2.04–2.06 Å
O ×8 at 0.0610 0.3988 0.0948; neighbours 1 P at 1.53 Å, 1 Bi at 2.25 Å
O ×8 at 0.7698 0.4381 0.9510; neighbours 1 P at 1.53 Å, 1 Bi at 2.40 Å
Volume 252.9 Å³ per formula unit, formation energy -38.24 eV per formula unit

---

Sc2CoRh
Space group Fm-3m (No. 225), 16 atoms in the conventional cell
Cell: a = 6.336 Å
Sc ×8 at 0.7500 0.7500 0.2500; neighbours 4 Rh at 2.74 Å, 4 Co at 2.74 Å, 6 Sc at 3.17 Å
Co ×4 at 0.5000 0.5000 0.5000; neighbours 8 Sc at 2.74 Å, 6 Rh at 3.17 Å
Rh ×4 at 0.5000 0.0000 0.5000; neighbours 8 Sc at 2.74 Å, 6 Co at 3.17 Å
Volume 63.6 Å³ per formula unit, formation energy -2.83 eV per formula unit
Same arrangement of atoms: Li2ZnCd, HfAgAu2, Zr2RuOs, MgHfAu2

---

ErTaOs2
Space group Fm-3m (No. 225), 16 atoms in the conventional cell
Cell: a = 6.484 Å
Er ×4 at 0.0000 0.0000 0.0000; neighbours 8 Os at 2.81 Å, 6 Ta at 3.24 Å, 12 Er at 4.58 Å
Ta ×4 at 0.5000 0.5000 0.5000; neighbours 8 Os at 2.81 Å, 6 Er at 3.24 Å
Os ×8 at 0.7500 0.7500 0.7500; neighbours 4 Ta at 2.81 Å, 4 Er at 2.81 Å, 6 Os at 3.24 Å
Volume 68.1 Å³ per formula unit, formation energy -1.14 eV per formula unit
Same arrangement of atoms: MgYbRh2, TmPaOs2, PmDyRu2

---

MgNi2Mn4O12
Space group P1 (No. 1), 19 atoms in the conventional cell
Cell: a = 4.888 Å, b = 4.928 Å, c = 9.483 Å, α = 96.10 °, β = 95.16 °, γ = 119.47 °
Mg ×1 at 0.5974 0.5863 0.7504; neighbours 6 O at 2.08–2.13 Å
Mn ×1 at 0.8318 0.1600 0.4920; neighbours 6 O at 1.85–1.96 Å, 1 Mn at 2.80 Å
Mn ×1 at 0.6685 0.3321 0.0140; neighbours 6 O at 1.85–1.98 Å, 1 Mn at 2.81 Å
Mn ×1 at 0.1737 0.8317 0.4920; neighbours 6 O at 1.85–1.95 Å, 1 Mn at 2.80 Å
Mn ×1 at 0.3382 0.6636 0.0147; neighbours 6 O at 1.85–1.97 Å, 1 Mn at 2.81 Å
Ni ×1 at 0.4963 0.4884 0.4739; neighbours 6 O at 1.87–2.06 Å
Ni ×1 at 0.0059 0.0003 0.0128; neighbours 6 O at 1.87–2.12 Å
O ×1 at 0.3748 0.0382 0.1120; neighbours 1 Ni at 1.87 Å, 2 Mn at 1.87–1.89 Å
O ×1 at 0.6341 0.9479 0.9043; neighbours 1 Ni at 1.89 Å, 2 Mn at 1.93–1.98 Å, 1 Mg at 2.10 Å
O ×1 at 0.2252 0.5326 0.5947; neighbours 1 Ni at 1.90 Å, 2 Mn at 1.95 Å, 1 Mg at 2.13 Å
O ×1 at 0.4650 0.8209 0.3839; neighbours 2 Mn at 1.85 Å, 1 Ni at 1.99 Å
O ×1 at 0.1175 0.1072 0.3872; neighbours 2 Mn at 1.87 Å, 1 Ni at 1.90 Å
O ×1 at 0.3285 0.3228 0.8950; neighbours 2 Mn at 1.90 Å, 1 Mg at 2.08 Å, 1 Ni at 2.12 Å
O ×1 at 0.0414 0.3703 0.1121; neighbours 2 Mn at 1.87 Å, 1 Ni at 1.88 Å
O ×1 at 0.9568 0.6274 0.9041; neighbours 1 Ni at 1.90 Å, 2 Mn at 1.94–1.97 Å, 1 Mg at 2.09 Å
O ×1 at 0.5428 0.1999 0.6037; neighbours 2 Mn at 1.91 Å, 1 Ni at 2.06 Å, 1 Mg at 2.12 Å
O ×1 at 0.8570 0.8491 0.5962; neighbours 1 Ni at 1.93 Å, 2 Mn at 1.94 Å, 1 Mg at 2.13 Å
O ×1 at 0.6840 0.6786 0.1193; neighbours 2 Mn at 1.85 Å, 1 Ni at 2.04 Å
O ×1 at 0.8111 0.4553 0.3875; neighbours 1 Ni at 1.87 Å, 2 Mn at 1.88–1.90 Å
Volume 195.1 Å³ per formula unit, formation energy -32.32 eV per formula unit

---

Fe4O7F
Space group Cm (No. 8), 48 atoms in the conventional cell
Cell: a = 13.144 Å, b = 6.293 Å, c = 6.583 Å, β = 119.03 °
Fe ×2 at 0.7440 0.5000 0.2331; neighbours 5 O at 1.82–1.93 Å, 1 F at 2.07 Å
Fe ×2 at 0.7569 0.0000 0.7674; neighbours 5 O at 1.83–1.94 Å, 1 F at 2.07 Å
Fe ×2 at 0.9991 0.0000 0.9997; neighbours 6 O at 1.84–1.92 Å
Fe ×2 at 0.8761 0.0000 0.3781; neighbours 6 O at 1.85–2.09 Å
Fe ×2 at 0.8736 0.5000 0.8972; neighbours 5 O at 1.88–1.93 Å, 1 F at 2.11 Å
Fe ×2 at 0.6236 0.5000 0.6224; neighbours 6 O at 1.86–2.10 Å
Fe ×2 at 0.6265 0.0000 0.1005; neighbours 5 O at 1.92–1.94 Å, 1 F at 2.11 Å
Fe ×2 at 0.5000 0.0000 0.4991; neighbours 4 O at 1.94 Å, 2 F at 1.97 Å
O ×4 at 0.7556 0.8054 0.2588; neighbours 3 Fe at 1.85–1.94 Å
O ×4 at 0.7472 0.6919 0.7455; neighbours 3 Fe at 1.86–1.94 Å
O ×2 at 0.8774 0.0000 0.6969; neighbours 3 Fe at 1.85–2.09 Å
O ×2 at 0.8811 0.0000 0.0744; neighbours 3 Fe at 1.84–2.03 Å
O ×2 at 0.6220 0.5000 0.3019; neighbours 3 Fe at 1.86–2.10 Å
O ×4 at 0.5001 0.3086 0.4997; neighbours 3 Fe at 1.86–1.94 Å
O ×4 at 0.9974 0.3048 0.9984; neighbours 3 Fe at 1.88–1.93 Å
O ×2 at 0.6176 0.5000 0.9256; neighbours 3 Fe at 1.84–2.04 Å
O ×2 at 0.8699 0.5000 0.1861; neighbours 3 Fe at 1.82–1.94 Å
O ×2 at 0.6303 0.0000 0.8128; neighbours 3 Fe at 1.83–1.94 Å
F ×2 at 0.8731 0.5000 0.5767; neighbours 3 Fe at 1.97–2.11 Å
F ×2 at 0.6281 0.0000 0.4233; neighbours 3 Fe at 1.97–2.11 Å
Volume 119.0 Å³ per formula unit, formation energy -17.45 eV per formula unit